# Na3E2Ge3O12 in Ia-3d (No. 230): E = Mn, Fe, Co and Ni (computed, from a machine-learned potential, ±0.03 eV/atom)

| compound | a (Å) | volume per formula unit (Å³) | formation energy from the elements (eV/atom) |
| --- | --- | --- | --- |
| Na3Mn2Ge3O12 | 11.991 | 215.5 | -1.855 |
| Na3Fe2Ge3O12 | 11.978 | 214.8 | -1.697 |
| Na3Co2Ge3O12 | 11.928 | 212.1 | -1.539 |
| Na3Ni2Ge3O12 | 11.934 | 212.5 | -1.462 |

---

# Relaxed crystal structures

NaGeO3
Space group Pm-3m (No. 221), 5 atoms in the conventional cell
Cell: a = 3.707 Å
Na ×1 at 0.5000 0.5000 0.5000; neighbours 12 O at 2.62 Å
Ge ×1 at 0.0000 0.0000 0.0000; neighbours 6 O at 1.85 Å
O ×3 at 0.0000 0.0000 0.5000; neighbours 2 Ge at 1.85 Å, 4 Na at 2.62 Å
Volume 50.9 Å³ per formula unit, formation energy -1.467 eV/atom

Na4Ge9O20
Space group I4_1/a (No. 88), 132 atoms in the conventional cell, origin choice 2
Cell: a = 14.921 Å, c = 7.370 Å
Na ×16 at 0.3056 0.6615 0.5767; neighbours 6 O at 2.30–2.74 Å
Ge ×16 at 0.7947 0.6142 0.4510; neighbours 4 O at 1.73–1.76 Å
Ge ×4 at 0.0000 0.7500 0.8750; neighbours 4 O at 1.74 Å
Ge ×16 at 0.4673 0.6544 0.2591; neighbours 6 O at 1.82–1.98 Å
O ×16 at 0.3570 0.0962 0.7546; neighbours 2 Ge at 1.74–1.86 Å, 2 Na at 2.48–2.74 Å
O ×16 at 0.7944 0.7266 0.5065; neighbours 2 Ge at 1.73–1.84 Å, 1 Na at 2.30 Å
O ×16 at 0.3221 0.0626 0.1591; neighbours 2 Ge at 1.75–1.76 Å, 1 Na at 2.45 Å
O ×16 at 0.4717 0.1703 0.9964; neighbours 3 Ge at 1.90–1.98 Å
O ×16 at 0.4614 0.6572 0.5053; neighbours 2 Ge at 1.74–1.82 Å, 2 Na at 2.38–2.73 Å
Volume 410.2 Å³ per formula unit, formation energy -2.055 eV/atom

Na2Ge2O5
Space group P2_1/c (No. 14), 36 atoms in the conventional cell
Cell: a = 8.358 Å, b = 4.917 Å, c = 12.550 Å, β = 103.11 °
Na ×4 at 0.3589 0.2116 0.0252; neighbours 6 O at 2.36–2.64 Å
Na ×4 at 0.1198 0.7532 0.0519; neighbours 5 O at 2.30–2.64 Å
Ge ×4 at 0.0993 0.2995 0.2227; neighbours 4 O at 1.70–1.77 Å
Ge ×4 at 0.4754 0.1643 0.3219; neighbours 4 O at 1.69–1.77 Å
O ×4 at 0.3970 0.7400 0.0566; neighbours 1 Ge at 1.69 Å, 4 Na at 2.30–2.64 Å
O ×4 at 0.1120 0.2263 0.0924; neighbours 1 Ge at 1.70 Å, 4 Na at 2.33–2.64 Å
O ×4 at 0.4868 0.8117 0.2974; neighbours 2 Ge at 1.76 Å, 1 Na at 2.36 Å
O ×4 at 0.0627 0.6539 0.2283; neighbours 2 Ge at 1.76 Å, 1 Na at 2.42 Å
O ×4 at 0.7283 0.7357 0.1703; neighbours 2 Ge at 1.76 Å, 1 Na at 2.41 Å
Volume 125.6 Å³ per formula unit, formation energy -2.051 eV/atom

Na2GeO3
Space group Cmc2_1 (No. 36), 24 atoms in the conventional cell
Cell: a = 10.815 Å, b = 6.201 Å, c = 4.880 Å
Na ×8 at 0.6678 0.3394 0.5005; neighbours 5 O at 2.28–2.60 Å
Ge ×4 at 0.0000 0.3363 0.4637; neighbours 4 O at 1.71–1.81 Å
O ×4 at 0.5000 0.1043 0.6004; neighbours 2 Ge at 1.79–1.81 Å, 2 Na at 2.38 Å
O ×8 at 0.8635 0.2044 0.5251; neighbours 1 Ge at 1.71 Å, 4 Na at 2.28–2.60 Å
Volume 81.8 Å³ per formula unit, formation energy -2.082 eV/atom

Na2Ge2O5
Space group Pca2_1 (No. 29), 36 atoms in the conventional cell
Cell: a = 9.645 Å, b = 5.592 Å, c = 8.598 Å
Na ×4 at 0.4927 0.4583 0.0126; neighbours 5 O at 2.33–2.55 Å
Na ×4 at 0.7468 0.4300 0.7465; neighbours 7 O at 2.31–2.79 Å
Ge ×4 at 0.2104 0.1126 0.9516; neighbours 4 O at 1.69–1.79 Å
Ge ×4 at 0.4650 0.0445 0.7493; neighbours 4 O at 1.69–1.79 Å
O ×4 at 0.2559 0.3989 0.5019; neighbours 1 Ge at 1.69 Å, 4 Na at 2.31–2.55 Å
O ×4 at 0.0045 0.3427 0.2504; neighbours 1 Ge at 1.69 Å, 4 Na at 2.33–2.72 Å
O ×4 at 0.1136 0.1304 0.7749; neighbours 2 Ge at 1.75–1.79 Å, 1 Na at 2.78 Å
O ×4 at 0.8852 0.0740 0.5794; neighbours 2 Ge at 1.77 Å, 2 Na at 2.52–2.79 Å
O ×4 at 0.8530 0.0673 0.8978; neighbours 2 Ge at 1.77–1.79 Å, 1 Na at 2.62 Å
Volume 115.9 Å³ per formula unit, formation energy -2.045 eV/atom

Na2GeO10
Space group P1 (No. 1), 52 atoms in the conventional cell
Cell: a = 5.968 Å, b = 7.371 Å, c = 22.316 Å, α = 90.04 °, β = 90.05 °, γ = 107.73 °
Na ×1 at 0.7955 0.1825 0.7255; neighbours 7 O at 2.31–2.99 Å
Na ×1 at 0.2063 0.3169 0.2254; neighbours 7 O at 2.31–2.99 Å
Na ×1 at 0.2058 0.8172 0.2745; neighbours 7 O at 2.31–2.99 Å
Na ×1 at 0.7950 0.6830 0.7745; neighbours 7 O at 2.31–2.99 Å
Na ×1 at 0.4539 0.3121 0.6263; neighbours 6 O at 2.19–2.82 Å
Na ×1 at 0.5477 0.1882 0.1261; neighbours 6 O at 2.19–2.82 Å
Na ×1 at 0.5472 0.6874 0.3738; neighbours 6 O at 2.19–2.82 Å
Na ×1 at 0.4532 0.8114 0.8738; neighbours 6 O at 2.19–2.82 Å
Ge ×1 at 0.1790 0.4823 0.0837; neighbours 4 O at 1.65–1.86 Å
Ge ×1 at 0.8224 0.0180 0.5836; neighbours 4 O at 1.65–1.86 Å
Ge ×1 at 0.8220 0.5175 0.9163; neighbours 4 O at 1.65–1.86 Å
Ge ×1 at 0.1791 0.9821 0.4163; neighbours 4 O at 1.65–1.86 Å
O ×1 at 0.2022 0.7095 0.1235; neighbours 1 O at 1.33 Å, 1 Ge at 1.86 Å
O ×1 at 0.7981 0.7906 0.6234; neighbours 1 O at 1.33 Å, 1 Ge at 1.86 Å
O ×1 at 0.7987 0.2902 0.8765; neighbours 1 O at 1.33 Å, 1 Ge at 1.86 Å
O ×1 at 0.2030 0.2091 0.3764; neighbours 1 O at 1.33 Å, 1 Ge at 1.86 Å
O ×1 at 0.2775 0.3336 0.1237; neighbours 1 Ge at 1.65 Å, 2 Na at 2.19–2.31 Å
O ×1 at 0.7244 0.1670 0.6236; neighbours 1 Ge at 1.65 Å, 2 Na at 2.19–2.31 Å
O ×1 at 0.7236 0.6662 0.8762; neighbours 1 Ge at 1.65 Å, 2 Na at 2.19–2.31 Å
O ×1 at 0.2771 0.8329 0.3764; neighbours 1 Ge at 1.65 Å, 2 Na at 2.19–2.31 Å
O ×1 at 0.3229 0.5958 0.0169; neighbours 1 O at 1.43 Å, 1 Ge at 1.80 Å
O ×1 at 0.6785 0.9047 0.5167; neighbours 1 O at 1.43 Å, 1 Ge at 1.80 Å
O ×1 at 0.6780 0.4040 0.9830; neighbours 1 O at 1.43 Å, 1 Ge at 1.80 Å
O ×1 at 0.3228 0.0963 0.4831; neighbours 1 O at 1.43 Å, 1 Ge at 1.80 Å
O ×1 at 0.8695 0.3793 0.0688; neighbours 1 O at 1.45 Å, 1 Ge at 1.80 Å, 1 Na at 2.38 Å
O ×1 at 0.1320 0.1203 0.5690; neighbours 1 O at 1.45 Å, 1 Ge at 1.80 Å, 1 Na at 2.38 Å
O ×1 at 0.1315 0.6204 0.9311; neighbours 1 O at 1.45 Å, 1 Ge at 1.80 Å, 1 Na at 2.38 Å
O ×1 at 0.8695 0.8798 0.4309; neighbours 1 O at 1.45 Å, 1 Ge at 1.80 Å, 1 Na at 2.38 Å
O ×1 at 0.6443 0.1333 0.2475; neighbours 2 O at 1.32–1.37 Å, 2 Na at 2.82–2.99 Å
O ×1 at 0.3575 0.3657 0.7477; neighbours 2 O at 1.32–1.37 Å, 2 Na at 2.82–2.99 Å
O ×1 at 0.3570 0.8666 0.7524; neighbours 2 O at 1.32–1.37 Å, 2 Na at 2.82–2.99 Å
O ×1 at 0.6439 0.6339 0.2524; neighbours 2 O at 1.32–1.37 Å, 2 Na at 2.82–2.99 Å
O ×1 at 0.1096 0.6548 0.1774; neighbours 1 O at 1.33 Å, 2 Na at 2.46–2.93 Å
O ×1 at 0.8897 0.8452 0.6775; neighbours 1 O at 1.33 Å, 2 Na at 2.46–2.91 Å
O ×1 at 0.8916 0.3448 0.8226; neighbours 1 O at 1.33 Å, 2 Na at 2.46–2.93 Å
O ×1 at 0.1117 0.1542 0.3223; neighbours 1 O at 1.33 Å, 2 Na at 2.45–2.91 Å
O ×1 at 0.8069 0.6834 0.2946; neighbours 1 O at 1.32 Å, 2 Na at 2.33–2.36 Å
O ×1 at 0.1940 0.8164 0.7945; neighbours 1 O at 1.32 Å, 2 Na at 2.33–2.36 Å
O ×1 at 0.1944 0.3159 0.7055; neighbours 1 O at 1.32 Å, 2 Na at 2.33–2.36 Å
O ×1 at 0.8073 0.1836 0.2054; neighbours 1 O at 1.32 Å, 2 Na at 2.33–2.36 Å
O ×1 at 0.4401 0.0094 0.0207; neighbours 1 O at 1.20 Å, 1 Na at 2.68 Å
O ×1 at 0.5446 0.4930 0.5216; neighbours 1 O at 1.20 Å, 1 Na at 2.66 Å
O ×1 at 0.5592 0.9906 0.9791; neighbours 1 O at 1.20 Å, 1 Na at 2.68 Å
O ×1 at 0.4259 0.5111 0.4799; neighbours 1 O at 1.20 Å, 1 Na at 2.69 Å
O ×1 at 0.5794 0.4097 0.7242; neighbours 1 O at 1.37 Å, 3 Na at 2.32–2.40 Å
O ×1 at 0.4223 0.0897 0.2239; neighbours 1 O at 1.37 Å, 3 Na at 2.32–2.41 Å
O ×1 at 0.4219 0.5901 0.2759; neighbours 1 O at 1.37 Å, 3 Na at 2.32–2.41 Å
O ×1 at 0.5789 0.9101 0.7760; neighbours 1 O at 1.37 Å, 3 Na at 2.32–2.41 Å
O ×1 at 0.2206 0.4897 0.9648; neighbours 2 O at 1.43–1.45 Å
O ×1 at 0.7810 0.0107 0.4647; neighbours 2 O at 1.43–1.45 Å
O ×1 at 0.7804 0.5100 0.0351; neighbours 2 O at 1.43–1.45 Å
O ×1 at 0.2210 0.9900 0.5351; neighbours 2 O at 1.43–1.45 Å
Volume 233.8 Å³ per formula unit, formation energy -0.623 eV/atom

---

# Crystal structures of NaGe2P3O12 (±12 kJ/mol)

1) R-3c, 207.7 Å³ per formula unit, energy above the lowest 11.3 kJ/mol; a = 8.221 Å, c = 21.297 Å
   Na: 6 O at 2.39 Å
   Ge: 6 O at 1.83–1.86 Å
   P: 4 O at 1.52 Å
   O: 1 P at 1.52 Å, 1 Ge at 1.83–1.86 Å, 0 to 1 Na at 2.39 Å
2) R-3, 201.4 Å³ per formula unit, energy above the lowest 0.0 kJ/mol; a = 8.070 Å, c = 21.430 Å
   Na: 6 O at 2.38–2.50 Å
   Ge: 6 O at 1.83–1.87 Å
   P: 4 O at 1.52–1.53 Å
   O: 1 P at 1.52–1.53 Å, 1 Ge at 1.83–1.87 Å, 0 to 1 Na at 2.38–2.50 Å

---

# G3NiGe2 in Pnma (No. 62): G = Ce, Pr, Nd, Sm, Tb, Dy, Ho and Er (±0.05 eV/atom)

compound: Ce3NiGe2, Pr3NiGe2, Nd3NiGe2, Sm3NiGe2, Tb3NiGe2, Dy3NiGe2, Ho3NiGe2, Er3NiGe2
a (Å): 11.815, 11.806, 11.730, 11.607, 11.391, 11.324, 11.262, 11.211
b (Å): 4.246, 4.263, 4.245, 4.206, 4.156, 4.142, 4.132, 4.121
c (Å): 11.505, 11.506, 11.444, 11.326, 11.209, 11.139, 11.087, 11.034
G–Ni distance (Å): 2.91, 2.91, 2.89, 2.86, 2.81, 2.80, 2.78, 2.77
energy of formation (eV/atom): -0.820, -0.831, -0.840, -0.853, -0.877, -0.883, -0.888, -0.889

---

# LNiGe in C2/m (No. 12): L = Tb, Ho, Er and Tm (±0.05 eV per atom)

compound,a (Å),b (Å),c (Å),β (°),volume per formula unit (Å³),L–Ni distance (Å),energy of formation (eV per formula unit)
TbNiGe,10.142,4.126,6.870,131.9,53.5,2.93,-2.31
HoNiGe,10.077,4.108,6.793,131.9,52.3,2.92,-2.38
ErNiGe,10.051,4.098,6.762,131.9,51.8,2.91,-2.39
TmNiGe,10.032,4.087,6.735,131.9,51.4,2.90,-2.37

---

# Crystal structures of Ni2Ge (±0.5 kcal/mol)

A) Pnma, 35.0 Å³ per formula unit, energy above the lowest 0.0 kcal/mol
   Ni: 5 Ge at 2.35–2.76 Å, 8 Ni at 2.61–2.76 Å
   Ni: 5 Ge at 2.41–2.61 Å, 8 Ni at 2.61–2.76 Å
   Ge: 10 Ni at 2.35–2.76 Å
B) P6_3/mmc, 34.9 Å³ per formula unit, energy above the lowest 1.4 kcal/mol
   Ni: 5 Ge at 2.30–2.53 Å, 6 Ni at 2.63 Å
   Ni: 8 Ni at 2.53–2.63 Å, 6 Ge at 2.63 Å
   Ge: 11 Ni at 2.30–2.63 Å

---

# Crystal structures of NiGe2O6 (±1.4 kcal/mol)

A) P2_1/c, 100.9 Å³ per formula unit, relative energy 0.0 kcal/mol; a = 9.302 Å, b = 8.432 Å, c = 5.232 Å, β = 100.4 °
   Ni: 6 O at 1.83–1.94 Å
   Ge: 4 to 5 O at 1.72–2.11 Å
   O: 1 to 2 Ge at 1.72–2.11 Å, 0 to 2 Ni at 1.83–1.94 Å
B) C2/c, 102.1 Å³ per formula unit, relative energy 0.3 kcal/mol; a = 9.804 Å, b = 8.412 Å, c = 5.340 Å, β = 112.0 °
   Ni: 6 O at 1.84–1.92 Å
   Ge: 4 O at 1.72–1.81 Å
   O: 1 to 2 Ge at 1.72–1.81 Å, 0 to 2 Ni at 1.84–1.92 Å

---

# TNi2Ge2 in I4/mmm (No. 139): T = La, Ce, Pr, Nd, Sm, Eu, Gd, Tb, Dy, Ho, Er, Tm, Yb and Lu (±0.05 eV/atom)

| compound | a (Å) | c (Å) | formation energy (eV/atom) |
| --- | --- | --- | --- |
| LaNi2Ge2 | 4.160 | 9.926 | -0.764 |
| CeNi2Ge2 | 4.125 | 9.787 | -0.799 |
| PrNi2Ge2 | 4.106 | 9.850 | -0.783 |
| NdNi2Ge2 | 4.088 | 9.854 | -0.781 |
| SmNi2Ge2 | 4.061 | 9.838 | -0.778 |
| EuNi2Ge2 | 4.099 | 10.038 | -0.607 |
| GdNi2Ge2 | 4.042 | 9.814 | -0.769 |
| TbNi2Ge2 | 4.023 | 9.811 | -0.770 |
| DyNi2Ge2 | 4.016 | 9.793 | -0.768 |
| HoNi2Ge2 | 4.005 | 9.798 | -0.762 |
| ErNi2Ge2 | 3.993 | 9.797 | -0.753 |
| TmNi2Ge2 | 3.985 | 9.801 | -0.739 |
| YbNi2Ge2 | 4.005 | 9.903 | -0.627 |
| LuNi2Ge2 | 3.967 | 9.786 | -0.714 |